Relaxed crystal structure (calculated, from a machine-learned potential, ±0.05 eV/atom)

BeCrOs2
Space group Fm-3m (No. 225), 16 atoms in the conventional cell
Cell: a = 5.776 Å
Be ×4; neighbours 8 Os at 2.50 Å, 6 Cr at 2.89 Å
Cr ×4; neighbours 8 Os at 2.50 Å, 6 Be at 2.89 Å
Os ×8; neighbours 4 Be at 2.50 Å, 4 Cr at 2.50 Å, 6 Os at 2.89 Å
Volume 48.2 Å³ per formula unit, formation energy 0.029 eV/atom
Same arrangement of atoms: MgPd2Sn, LiRh2Sn, LiPt2Ge, Sr2CaEu